# Crystal structures (computed, ±1.2 kcal/mol per atom)

### CoH4SeO5
Space group P2_1/c (No. 14), 44 atoms in the conventional cell
Cell: a = 6.479 Å, b = 8.729 Å, c = 9.162 Å, β = 125.36 °
Co ×4 at 0.8278 0.8629 0.9813; neighbours 6 O at 2.04–2.17 Å
H ×4 at 0.6915 0.0186 0.7005; neighbours 1 O at 0.98 Å
H ×4 at 0.5645 0.8562 0.6236; neighbours 1 O at 0.99 Å
H ×4 at 0.6959 0.5703 0.8721; neighbours 1 O at 0.97 Å
H ×4 at 0.9176 0.6284 0.8590; neighbours 1 O at 0.98 Å
Se ×4 at 0.7681 0.3449 0.6637; neighbours 3 O at 1.69–1.71 Å
O ×4 at 0.9117 0.1712 0.7347; neighbours 1 Se at 1.70 Å, 1 Co at 2.15 Å
O ×4 at 0.1376 0.9056 0.9662; neighbours 1 Se at 1.71 Å, 2 Co at 2.06–2.12 Å
O ×4 at 0.4653 0.2966 0.5035; neighbours 1 Se at 1.69 Å, 1 Co at 2.07 Å
O ×4 at 0.5879 0.9395 0.7051; neighbours 2 H at 0.98 Å, 1 Co at 2.17 Å
O ×4 at 0.8403 0.6388 0.9238; neighbours 2 H at 0.97 Å, 1 Co at 2.04 Å
Volume 105.6 Å³ per formula unit, formation energy -287 kcal/mol

### Pb2Cl2F
Space group Pm (No. 6), 5 atoms in the conventional cell
Cell: a = 3.699 Å, b = 4.531 Å, c = 7.752 Å, β = 103.20 °
Pb ×1 at 0.6751 0.0000 0.1567; neighbours 2 F at 2.62 Å, 3 Cl at 2.90–3.46 Å
Pb ×1 at 0.9831 0.5000 0.7661; neighbours 2 F at 2.46 Å, 5 Cl at 2.79–2.97 Å
Cl ×1 at 0.4505 0.0000 0.6984; neighbours 5 Pb at 2.97–3.46 Å
Cl ×1 at 0.8051 0.5000 0.3969; neighbours 3 Pb at 2.79–2.90 Å
F ×1 at 0.5862 0.5000 0.9819; neighbours 4 Pb at 2.46–2.62 Å
Volume 126.5 Å³ per formula unit, formation energy -144 kcal/mol

### Ag3AuS2
Space group R32 (No. 155), 18 atoms in the conventional cell
Cell: a = 7.034 Å, c = 8.286 Å
Ag ×9 at 0.9450 0.6117 0.3333; neighbours 4 S at 2.67–2.73 Å
Au ×3 at 0.0000 0.0000 0.5000; neighbours 2 S at 2.33 Å
S ×6 at 0.0000 0.0000 0.7812; neighbours 1 Au at 2.33 Å, 6 Ag at 2.67–2.73 Å
Volume 118.3 Å³ per formula unit, formation energy -6 kcal/mol

### PrNi2In
Space group Pmma (No. 51), 8 atoms in the conventional cell
Cell: a = 5.166 Å, b = 4.081 Å, c = 7.007 Å
Pr ×2 at 0.2500 0.0000 0.7237; neighbours 7 Ni at 2.72–3.10 Å, 6 In at 3.33–3.34 Å, 6 Pr at 4.06–4.65 Å
In ×2 at 0.2500 0.5000 0.3455; neighbours 4 Ni at 2.62–2.74 Å, 6 Pr at 3.33–3.34 Å, 2 In at 3.37 Å
Ni ×2 at 0.5000 0.5000 0.0000; neighbours 6 Ni at 2.54–2.58 Å, 2 In at 2.74 Å, 4 Pr at 3.10 Å
Ni ×2 at 0.2500 0.0000 0.1113; neighbours 6 Ni at 2.54–3.02 Å, 2 In at 2.62 Å, 3 Pr at 2.72–2.83 Å
Volume 73.9 Å³ per formula unit, formation energy -45 kcal/mol